Reactions of solids, 0 K (computed)

7 ZrO2 + 2 SrO = Sr2Zr7O16   -1.75 ± 0.4 eV
5 Fe2O3 + 3 Na2O = 2 Na3Fe5O9   -4.42 ± 0.6 eV
3 MoO2 + 2 CaO = Ca2Mo3O8   -0.91 ± 0.2 eV
2 CsCl + BaCl2 = Cs2BaCl4   0.16 ± 0.05 eV
Na2O + RuO2 = Na2RuO3   -1.33 ± 0.1 eV
9 MnO + 4 MgO = Mg4Mn9O13   0.39 ± 0.4 eV
Sb2S3 + 2 SnS = Sn2Sb2S5   0.20 ± 0.2 eV
As2O5 + 3 CuO = Cu3As2O8   -1.61 ± 0.2 eV
Si3N4 + Be3N2 = 3 BeSiN2   -1.86 ± 0.4 eV
5 UO3 + 2 Cs2O = Cs4U5O17   -9.41 ± 0.4 eV